# Crystal structures of Ca2SnN2 (calculated, machine-learned potential, ±3 kJ/mol)

1) Cmce, 84.7 Å³ per formula unit, energy above the lowest 0.0 kJ/mol; a = 5.057 Å, b = 11.181 Å, c = 11.991 Å
   Ca (0.000, 0.460, 0.861): 5 N at 2.42–2.64 Å
   Ca (0.000, 0.138, 0.953): 5 N at 2.43–2.59 Å
   Sn (0.000, 0.257, 0.685): 2 N at 2.05–2.09 Å
   N (0.000, 0.439, 0.642): 1 Sn at 2.09 Å, 5 Ca at 2.43–2.64 Å
   N (0.000, 0.152, 0.545): 1 Sn at 2.05 Å, 5 Ca at 2.42–2.59 Å

2) C2, 87.3 Å³ per formula unit, energy above the lowest 60.7 kJ/mol; a = 11.106 Å, b = 5.133 Å, c = 6.801 Å, β = 115.7 °
   Ca (0.834, 0.495, 0.413): 5 N at 2.42–2.72 Å
   Ca (0.984, 0.997, 0.256): 4 N at 2.38–2.75 Å
   Sn (0.647, 0.079, 0.117): 3 N at 2.12–2.24 Å
   N (0.822, 0.965, 0.395): 1 Sn at 2.12 Å, 5 Ca at 2.38–2.72 Å
   N (0.512, 0.965, 0.782): 2 Sn at 2.20–2.24 Å, 4 Ca at 2.42–2.75 Å